# Relaxed crystal structures (calculated, machine-learned potential, ±0.03 eV/atom)

### VCl3O
Space group Pnma (No. 62), 20 atoms in the conventional cell
Cell: a = 4.879 Å, b = 9.022 Å, c = 11.184 Å
V ×4 at 0.8634 0.7500 0.5445
Cl ×4 at 0.7418 0.7500 0.3613
Cl ×8 at 0.7707 0.0536 0.1335
O ×4 at 0.1853 0.7500 0.5478
Volume 123.1 Å³ per formula unit, formation energy -1.507 eV/atom

---

### ZnC4P3NO12
Space group P1 (No. 1), 42 atoms in the conventional cell
Cell: a = 8.493 Å, b = 8.595 Å, c = 8.959 Å, α = 101.97 °, β = 106.18 °, γ = 91.95 °
Zn ×1 at 0.7455 0.1248 0.4266
Zn ×1 at 0.2430 0.8779 0.6011
P ×1 at 0.9475 0.8470 0.2733
P ×1 at 0.0984 0.1953 0.7214
P ×1 at 0.4409 0.8784 0.2523
P ×1 at 0.5902 0.1000 0.7083
P ×1 at 0.6329 0.3098 0.1355
P ×1 at 0.2958 0.6692 0.8476
C ×1 at 0.1235 0.2860 0.1778
C ×1 at 0.7833 0.5790 0.8742
C ×1 at 0.3312 0.3601 0.1219
C ×1 at 0.6142 0.6220 0.8578
C ×1 at 0.1747 0.3041 0.0350
C ×1 at 0.8679 0.7315 0.9738
C ×1 at 0.3000 0.3558 0.2773
C ×1 at 0.7137 0.7739 0.8770
N ×1 at 0.1776 0.3142 0.3354
N ×1 at 0.8398 0.7046 0.7994
O ×1 at 0.8844 0.0070 0.2849
O ×1 at 0.1515 0.0354 0.7381
O ×1 at 0.9464 0.2189 0.6032
O ×1 at 0.0979 0.8209 0.3922
O ×1 at 0.6035 0.9240 0.3754
O ×1 at 0.4691 0.9560 0.6505
O ×1 at 0.6284 0.2439 0.2753
O ×1 at 0.2349 0.6835 0.6801
O ×1 at 0.7959 0.7287 0.2589
O ×1 at 0.2401 0.2961 0.6944
O ×1 at 0.9902 0.7898 0.1050
O ×1 at 0.0696 0.2755 0.8936
O ×1 at 0.5066 0.8314 0.0922
O ×1 at 0.5397 0.2273 0.8449
O ×1 at 0.3554 0.7260 0.2732
O ×1 at 0.6179 0.2029 0.6012
O ×1 at 0.3097 0.9886 0.2273
O ×1 at 0.7637 0.0486 0.7838
O ×1 at 0.7718 0.4053 0.1243
O ×1 at 0.2112 0.5806 0.9273
O ×1 at 0.5598 0.1570 0.9848
O ×1 at 0.3855 0.8419 0.9442
O ×1 at 0.4690 0.4136 0.1040
O ×1 at 0.4776 0.5637 0.8456
Volume 305.8 Å³ per formula unit, formation energy -0.825 eV/atom

---

### CaSn2O4
Space group Cm (No. 8), 84 atoms in the conventional cell
Cell: a = 11.501 Å, b = 6.247 Å, c = 17.936 Å, β = 96.55 °
Ca ×2 at 0.1652 0.0000 0.9628
Ca ×2 at 0.3299 0.5000 0.6638
Ca ×2 at 0.1515 0.5000 0.8239
Ca ×2 at 0.1745 0.0000 0.3345
Ca ×2 at 0.0011 0.0000 0.4983
Ca ×2 at 0.3452 0.0000 0.1747
Sn ×4 at 0.4028 0.2523 0.8297
Sn ×2 at 0.0035 0.5000 0.6220
Sn ×2 at 0.0024 0.5000 0.9816
Sn ×4 at 0.2510 0.7501 0.4993
Sn ×2 at 0.3463 0.5000 0.2898
Sn ×4 at 0.0944 0.2495 0.1681
Sn ×2 at 0.1519 0.0000 0.7038
Sn ×2 at 0.0002 0.5000 0.3747
Sn ×2 at 0.3342 0.5000 0.0559
O ×4 at 0.0559 0.7342 0.9041
O ×2 at 0.4610 0.0000 0.7728
O ×2 at 0.3411 0.0000 0.8981
O ×4 at 0.4040 0.7444 0.5747
O ×2 at 0.4713 0.5000 0.7696
O ×2 at 0.3140 0.5000 0.4424
O ×4 at 0.2515 0.7473 0.7534
O ×2 at 0.3361 0.5000 0.8836
O ×2 at 0.1848 0.5000 0.5605
O ×4 at 0.2464 0.2425 0.2457
O ×2 at 0.3176 0.0000 0.4397
O ×4 at 0.0987 0.2450 0.4244
O ×2 at 0.1586 0.0000 0.1029
O ×2 at 0.1880 0.0000 0.5573
O ×2 at 0.0386 0.0000 0.2305
O ×2 at 0.1744 0.5000 0.1157
O ×4 at 0.4311 0.2576 0.1076
O ×2 at 0.0354 0.5000 0.2272
Volume 106.7 Å³ per formula unit, formation energy -2.149 eV/atom

---

### AlSb5Se5Cl4
Space group P-1 (No. 2), 30 atoms in the conventional cell
Cell: a = 9.373 Å, b = 9.444 Å, c = 11.528 Å, α = 103.24 °, β = 110.27 °, γ = 99.84 °
Al ×2 at 0.9279 0.6251 0.3038
Sb ×2 at 0.7802 0.2391 0.9361
Sb ×2 at 0.9101 0.0291 0.8083
Sb ×2 at 0.5762 0.8118 0.9170
Sb ×2 at 0.4214 0.8780 0.6811
Sb ×2 at 0.7072 0.6208 0.5849
Se ×2 at 0.7233 0.0807 0.0792
Se ×2 at 0.4945 0.1660 0.7691
Se ×2 at 0.8484 0.8037 0.8907
Se ×2 at 0.6449 0.8912 0.5915
Se ×2 at 0.4953 0.5117 0.6579
Cl ×2 at 0.1695 0.6778 0.3218
Cl ×2 at 0.9060 0.7996 0.4457
Cl ×2 at 0.8746 0.4106 0.3319
Cl ×2 at 0.7762 0.6136 0.1131
Volume 448.1 Å³ per formula unit, formation energy -0.740 eV/atom

---

### Na5Ca3ZrP3S3O24
Space group P1 (No. 1), 117 atoms in the conventional cell
Cell: a = 9.083 Å, b = 9.107 Å, c = 22.394 Å, α = 89.33 °, β = 89.94 °, γ = 60.10 °
Na: neighbours 4 to 9 O at 2.23–3.00 Å
Ca: neighbours 6 to 8 O at 2.22–3.11 Å
Zr: neighbours 6 O at 1.98–2.21 Å
P: neighbours 4 O at 1.50–1.60 Å
S: neighbours 4 O at 1.44–1.52 Å
O: neighbours 0 to 1 S at 1.44–1.52 Å, 0 to 2 Ca at 2.22–3.11 Å, 0 to 3 Na at 2.23–3.00 Å, 0 to 1 P at 1.50–1.60 Å, 0 to 1 Zr at 1.98–2.21 Å
Volume 535.3 Å³ per formula unit, formation energy -2.603 eV/atom

---

### Dy2Se3
Space group Pnma (No. 62), 20 atoms in the conventional cell
Cell: a = 11.043 Å, b = 4.004 Å, c = 10.882 Å
Dy ×4 at 0.3075 0.2500 0.4955
Dy ×4 at 0.9881 0.2500 0.6872
Se ×4 at 0.2259 0.2500 0.8026
Se ×4 at 0.8807 0.2500 0.4451
Se ×4 at 0.5461 0.2500 0.3741
Volume 120.3 Å³ per formula unit, formation energy -2.171 eV/atom